Relaxed crystal structures (computed, machine-learned potential, ±0.07 eV per atom)

### NaSi2O5
Space group I-4 (No. 82), 64 atoms in the conventional cell
Cell: a = 9.551 Å, c = 8.778 Å
Na ×8 at 0.4767 0.7978 0.1225; neighbours 7 O at 2.23–3.00 Å
Si ×8 at 0.0847 0.7986 0.9523; neighbours 5 O at 1.65–1.75 Å
Si ×8 at 0.6863 0.1204 0.7102; neighbours 4 O at 1.60–1.63 Å
O ×8 at 0.6783 0.9504 0.7003; neighbours 2 Si at 1.62 Å, 1 Na at 2.85 Å
O ×8 at 0.3274 0.6661 0.2947; neighbours 2 Si at 1.60–1.65 Å, 1 Na at 2.43 Å
O ×8 at 0.0147 0.3392 0.8992; neighbours 1 Si at 1.69 Å, 3 Na at 2.23–2.72 Å
O ×8 at 0.1970 0.6775 0.0381; neighbours 2 Si at 1.61–1.75 Å, 2 Na at 2.38–3.00 Å
O ×8 at 0.0761 0.1272 0.9194; neighbours 2 Si at 1.69–1.72 Å
Volume 100.1 Å³ per formula unit, formation energy -20.54 eV per formula unit

---

### Pb2HIO2
Space group P-1 (No. 2), 12 atoms in the conventional cell
Cell: a = 4.092 Å, b = 7.046 Å, c = 9.677 Å, α = 111.24 °, β = 90.11 °, γ = 106.83 °
H ×2 at 0.1822 0.3596 0.8442; neighbours 1 O at 0.97 Å
Pb ×2 at 0.1506 0.3004 0.5401; neighbours 4 O at 2.29–2.52 Å, 4 I at 3.62–3.98 Å
Pb ×2 at 0.1567 0.3161 0.1474; neighbours 3 O at 2.22–2.40 Å, 4 I at 3.38–3.99 Å
I ×2 at 0.4875 0.9760 0.2282; neighbours 8 Pb at 3.38–3.99 Å
O ×2 at 0.2478 0.4968 0.3922; neighbours 4 Pb at 2.22–2.41 Å
O ×2 at 0.2449 0.4869 0.8207; neighbours 1 H at 0.97 Å, 3 Pb at 2.39–2.52 Å
Volume 123.6 Å³ per formula unit, formation energy -6.20 eV per formula unit

---

### K2NaTlBr6
Space group Fm-3m (No. 225), 40 atoms in the conventional cell
Cell: a = 10.971 Å
K ×8 at 0.2500 0.7500 0.7500; neighbours 12 Br at 3.88 Å
Na ×4 at 0.0000 0.0000 0.0000; neighbours 6 Br at 2.80 Å
Tl ×4 at 0.5000 0.0000 0.0000; neighbours 6 Br at 2.69 Å
Br ×24 at 0.7448 0.0000 0.0000; neighbours 1 Tl at 2.69 Å, 1 Na at 2.80 Å, 4 K at 3.88 Å
Volume 330.1 Å³ per formula unit, formation energy -13.26 eV per formula unit
Same arrangement of atoms: MgY2TiO6, Eu2FeNbO6, Sr2AlTaO6, Rb2AgAuF6

---

### CuU2H24As2O24
Space group P4/nnc (No. 126), 106 atoms in the conventional cell, origin choice 2
Cell: a = 7.134 Å, c = 20.654 Å
U ×4 at 0.2500 0.2500 0.0455; neighbours 6 O at 1.78–2.29 Å
Cu ×2 at 0.2500 0.2500 0.2500; neighbours 6 O at 1.92–2.43 Å
As ×4 at 0.7500 0.2500 0.0000; neighbours 4 O at 1.68 Å
H ×16 at 0.5913 0.8991 0.1634; neighbours 1 O at 0.98 Å
H ×16 at 0.6406 0.0757 0.1233; neighbours 1 O at 0.97 Å
H ×16 at 0.5922 0.1656 0.2222; neighbours 1 O at 0.98 Å
O ×4 at 0.2500 0.2500 0.1322; neighbours 1 U at 1.79 Å, 1 Cu at 2.43 Å
O ×4 at 0.2500 0.2500 0.9591; neighbours 1 U at 1.78 Å
O ×8 at 0.5197 0.2500 0.2500; neighbours 2 H at 0.98 Å, 1 Cu at 1.92 Å
O ×16 at 0.5678 0.2028 0.0489; neighbours 1 As at 1.68 Å, 1 U at 2.29 Å
O ×16 at 0.6686 0.0127 0.1641; neighbours 2 H at 0.97 Å
Volume 525.7 Å³ per formula unit, formation energy -79.36 eV per formula unit

---

### Fe3S
Space group Pnma (No. 62), 16 atoms in the conventional cell
Cell: a = 5.013 Å, b = 7.072 Å, c = 5.388 Å
Fe ×8 at 0.2392 0.5504 0.5854; neighbours 3 S at 2.33–2.46 Å, 3 Fe at 2.52–2.67 Å
Fe ×4 at 0.0281 0.7500 0.2128; neighbours 2 S at 2.22–2.23 Å, 6 Fe at 2.52–2.58 Å
S ×4 at 0.8384 0.7500 0.5843; neighbours 8 Fe at 2.22–2.46 Å
Volume 47.8 Å³ per formula unit, formation energy -0.44 eV per formula unit

---

### Li6SbS2
Space group P-1 (No. 2), 18 atoms in the conventional cell
Cell: a = 4.307 Å, b = 6.803 Å, c = 11.323 Å, α = 106.07 °, β = 100.17 °, γ = 94.28 °
Li ×2 at 0.7035 0.1670 0.1315; neighbours 1 S at 2.39 Å, 3 Sb at 2.65–2.74 Å
Li ×2 at 0.3515 0.6626 0.1153; neighbours 1 S at 2.44 Å, 3 Sb at 2.65–3.02 Å
Li ×2 at 0.9148 0.8927 0.2694; neighbours 3 S at 2.42–2.57 Å, 1 Sb at 2.89 Å
Li ×2 at 0.3305 0.3886 0.2710; neighbours 3 S at 2.39–2.79 Å, 1 Sb at 2.92 Å
Li ×2 at 0.4622 0.1339 0.4267; neighbours 4 S at 2.42–2.67 Å
Li ×2 at 0.9524 0.6308 0.4207; neighbours 4 S at 2.41–2.57 Å
Sb ×2 at 0.8553 0.7958 0.0005; neighbours 8 Li at 2.65–3.02 Å, 1 Sb at 2.96 Å
S ×2 at 0.9080 0.2598 0.3524; neighbours 8 Li at 2.39–2.79 Å
S ×2 at 0.4338 0.7583 0.3434; neighbours 8 Li at 2.40–2.57 Å
Volume 155.5 Å³ per formula unit, formation energy -10.52 eV per formula unit